Tellurides of Ho (calculated, machine-learned potential, ±0.7 kcal/mol per atom of the compound)

compound  Te per Ho  formation energy per Ho (kcal/mol)  formation energy per Te (kcal/mol)
HoTe      1.00       -71                                 -71
Ho2Te3    1.50       -95                                 -63
HoTe2     2.00       -95                                 -47
Ho2Te5    2.50       -97                                 -39
HoTe3     3.00       -100                                -33

Ho2Te3 + Te → 2 HoTe2: 1 ± 5 kcal/mol, or 1 per Te
2 HoTe2 + Te -> Ho2Te5: -5 ± 6 kcal/mol, or -5 per Te
Ho2Te5 + Te -> 2 HoTe3: -5 ± 7 kcal/mol, or -5 per Te